Mixtures of solids and their lowest-energy products at 0 K (computed)

ZrS2 + TcS2: no products of lower energy found
NiO + Ca -> Ni + CaO   -4.12 ± 0.06 eV
CeTe2 + Zr -> CeTe + ZrTe   -0.97 ± 0.15 eV
2 SmF3 + 5 AuF3 -> Sm2Au5F21   -1.08 ± 0.2 eV
Yb2Se3 + HgSe: no products of lower energy found
BiI3 + 2 Hg -> BiI + Hg2I2   -0.15 ± 0.12 eV

ZrS2 + Ru: no products of lower energy found
BeSe + Pt: no products of lower energy found
AcI3 + HoI3: no products of lower energy found

Relaxed crystal structures (±0.7 kcal/mol per atom)

ZnZr3P2S4O24
Space group P1 (No. 1), 102 atoms in the conventional cell
Cell: a = 8.723 Å, b = 8.737 Å, c = 22.588 Å, α = 90.09 °, β = 90.25 °, γ = 119.87 °
Zr: neighbours 6 O at 1.96–2.18 Å
Zn: neighbours 6 O at 1.94–2.15 Å
P: neighbours 4 O at 1.48–1.55 Å
S: neighbours 4 O at 1.43–1.51 Å
O: neighbours 0 to 1 S at 1.43–1.51 Å, 0 to 1 Zn at 1.94–2.15 Å, 0 to 1 Zr at 1.96–2.18 Å, 0 to 1 P at 1.48–1.55 Å
Volume 497.6 Å³ per formula unit, formation energy -1870 kcal/mol

Zr2P2SO12
Space group Cc (No. 9), 68 atoms in the conventional cell
Cell: a = 15.398 Å, b = 8.854 Å, c = 9.154 Å, β = 124.49 °
Zr ×4 at 0.1108 0.2517 0.0747; neighbours 6 O at 2.02–2.13 Å
Zr ×4 at 0.3929 0.2603 0.9252; neighbours 6 O at 1.99–2.21 Å
P ×4 at 0.5019 0.4665 0.7501; neighbours 4 O at 1.52 Å
P ×4 at 0.1415 0.3919 0.7519; neighbours 4 O at 1.52 Å
S ×4 at 0.3579 0.8948 0.7484; neighbours 4 O at 1.46 Å
O ×4 at 0.5699 0.5673 0.9105; neighbours 1 P at 1.52 Å, 1 Zr at 2.06 Å
O ×4 at 0.4523 0.8291 0.9040; neighbours 1 S at 1.46 Å, 1 Zr at 2.13 Å
O ×4 at 0.6435 0.8658 0.9185; neighbours 1 P at 1.53 Å, 1 Zr at 2.03 Å
O ×4 at 0.9285 0.9365 0.0866; neighbours 1 P at 1.53 Å, 1 Zr at 2.00 Å
O ×4 at 0.0409 0.6746 0.0915; neighbours 1 P at 1.52 Å, 1 Zr at 2.04 Å
O ×4 at 0.8546 0.6315 0.0884; neighbours 1 S at 1.46 Å, 1 Zr at 2.21 Å
O ×4 at 0.0704 0.1319 0.2179; neighbours 1 P at 1.52 Å, 1 Zr at 2.04 Å
O ×4 at 0.1440 0.4384 0.2245; neighbours 1 P at 1.53 Å, 1 Zr at 2.02 Å
O ×4 at 0.2670 0.1761 0.2338; neighbours 1 S at 1.47 Å, 1 Zr at 2.10 Å
O ×4 at 0.4320 0.3652 0.7783; neighbours 1 P at 1.53 Å, 1 Zr at 1.99 Å
O ×4 at 0.3543 0.0572 0.7717; neighbours 1 S at 1.46 Å, 1 Zr at 2.15 Å
O ×4 at 0.2375 0.3167 0.7739; neighbours 1 P at 1.53 Å, 1 Zr at 2.03 Å
Volume 257.1 Å³ per formula unit, formation energy -1095 kcal/mol